# Mixtures of solids and their lowest-energy products at 0 K (computed, machine-learned potential)

Ce2Te3 + HfTe2: no products of lower energy found
PbI2 + 4 Pd → PdI2 + Pd3Pb   -48 ± 13 kJ/mol
2 PdTe2 + 6 K2Te → K5Te3 + 3 KTe + 2 K2PdTe2   -65 ± 70 kJ/mol
BaS + Er: no products of lower energy found
DyCl3 + 3 K → Dy + 3 KCl   -298 ± 13 kJ/mol
Gd2Se3 + Th → 2 GdSe + ThSe   -84 ± 20 kJ/mol
SmI3 + TlI3: no products of lower energy found
La2S3 + Be: no products of lower energy found